## Crystal structures (calculated, ±0.05 eV per atom)

BaCaHfWO6
Space group F-43m (No. 216), 40 atoms in the conventional cell
Cell: a = 8.109 Å
Ba ×4 at 0.5000 0.5000 0.5000
Ca ×4 at 0.0000 0.0000 0.0000
Hf ×4 at 0.7500 0.7500 0.7500
W ×4 at 0.7500 0.7500 0.2500
O ×24 at 0.5042 0.7500 0.2500
Volume 133.3 Å³ per formula unit, formation energy -30.32 eV per formula unit
Same arrangement of atoms: NaEuBiTiO6, SrTbEuWO6, BaSrGdNbO6, BaZnLaTaO6

BaCaHg2
Space group Fm-3m (No. 225), 16 atoms in the conventional cell
Cell: a = 7.891 Å
Ba ×4 at 0.0000 0.0000 0.0000
Ca ×4 at 0.0000 0.0000 0.5000
Hg ×8 at 0.7500 0.7500 0.7500
Volume 122.9 Å³ per formula unit, formation energy -2.25 eV per formula unit
Same arrangement of atoms: Be2CoNi, TbLuIn2, GdErIn2, Li2AgBi

Ba2CaI6
Space group P4_2/mnm (No. 136), 18 atoms in the conventional cell
Cell: a = 7.723 Å, c = 15.021 Å
Ba ×4 at 0.0000 0.0000 0.3331
Ca ×2 at 0.0000 0.0000 0.0000
I ×8 at 0.1909 0.8091 0.1536
I ×4 at 0.2125 0.7875 0.5000
Volume 448.0 Å³ per formula unit, formation energy -17.42 eV per formula unit
Same arrangement of atoms: ZnSb2O6, HgBi2O6, Li2GeF6, Rh2MoO6